Polymorphs of AuBr (computed, from a machine-learned potential, ±7 meV/atom)

A) P4_2/ncm, 53.9 Å³ per formula unit, energy above the lowest 0 meV/atom; a = 4.204 Å, c = 12.203 Å; origin choice 2
   Au (0.500, 0.500, 0.000): 2 Br at 2.45 Å
   Br (0.750, 0.750, 0.159): 2 Au at 2.45 Å
B) I4_1/amd, 54.7 Å³ per formula unit, energy above the lowest 15 meV/atom; a = 6.935 Å, c = 9.100 Å; origin choice 2
   Au (0.250, 0.750, 0.250): 2 Br at 2.41 Å
   Br (0.500, 0.250, 0.317): 2 Au at 2.41 Å

Crystal structure (±3 kJ/mol per atom)

### Cs2KAuBr6
Space group Fm-3m (No. 225), 40 atoms in the conventional cell
Cell: a = 11.259 Å
Cs ×8 at 0.2500 0.7500 0.2500
K ×4 at 0.5000 0.5000 0.5000
Au ×4 at 0.5000 0.0000 0.5000
Br ×24 at 0.2307 0.5000 0.5000
Volume 356.8 Å³ per formula unit, formation energy -1122 kJ/mol

Bond lengths by coordination number

| bond | neighbours | average length, median (Å) | average length, middle 80% (Å) | crystals | example |
| --- | --- | --- | --- | --- | --- |
| Au–Br | 2 | 2.41 | 2.40–2.45 | 9 | AuBrO2 |
| Au–Br | 4 | 2.44 | 2.42–2.70 | 19 | CoAuN6Br6 |
| Au–Br | 6 | 2.73 | 2.59–2.79 | 37 | CsRb2AuBr6 |

Crystal structures

### Rb2YAuBr6
Space group Fm-3m (No. 225), 40 atoms in the conventional cell
Cell: a = 11.067 Å
Rb ×8 at 0.7500 0.7500 0.7500
Y ×4 at 0.5000 0.5000 0.0000
Au ×4 at 0.5000 0.0000 0.0000
Br ×24 at 0.2484 0.5000 0.5000
Volume 338.9 Å³ per formula unit, formation energy -1549 kJ/mol

### AuSeBr
Space group Pnma (No. 62), 24 atoms in the conventional cell
Cell: a = 6.759 Å, b = 12.235 Å, c = 7.363 Å
Au ×4 at 0.8339 0.7500 0.7488
Au ×4 at 0.0881 0.7500 0.3578
Se ×8 at 0.0840 0.6246 0.6168
Br ×8 at 0.4130 0.1042 0.6272
Volume 76.1 Å³ per formula unit, formation energy -33 kJ/mol

Lowest-energy products of mixtures of solids, 0 K

AuBr3 + WBr6: no products of lower energy found
CeF3 + RuF3: no products of lower energy found
PdSe2 + Bi2Se3: no products of lower energy found
AlBr3 + Ga: no products of lower energy found
ReSe2 + MoSe2: no products of lower energy found
CaCl2 + Ga: no products of lower energy found

AuBr3 + CdBr2: no products of lower energy found
Pr2Te3 + Er2Te3: no products of lower energy found

AuBr3 + BeBr2: no products of lower energy found
HgS + US3: no products of lower energy found
GaBr3 + RuBr3: no products of lower energy found
3 CuTe + 3 Ni -> Cu + Cu2Te + Ni3Te2   -95 ± 30 kJ/mol
RuF3 + EuF3: no products of lower energy found
2 BiI3 + 3 Sr -> 2 Bi + 3 SrI2   -1397 ± 20 kJ/mol

Bond lengths by coordination number

| bond | neighbours | average length, median (Å) | average length, middle 80% (Å) | crystals | example |
| --- | --- | --- | --- | --- | --- |
| Au(I)–Br | 6 | 2.78 | 2.75–2.80 | 11 | Rb2YAuBr6 |

Lowest-energy products of mixtures of solids, 0 K

2 AuBr3 + 3 Co -> 2 Au + 3 CoBr2
Formation energies (kJ/mol): AuBr3 -39.5; Co 0.0; Au 0.0; CoBr2 -202.7.
ΔE = 2×(0.0) + 3×(-202.7) − 2×(-39.5) − 3×(0.0) ≈ -529 ± 20 kJ/mol

ReS2 + La2S3: no products of lower energy found

CrCl3 + 3 Cs -> Cr + 3 CsCl
Formation energies (kJ/mol): CrCl3 -553.3; Cs 0.0; Cr 0.0; CsCl -443.9.
ΔE = 1×(0.0) + 3×(-443.9) − 1×(-553.3) − 3×(0.0) ≈ -778 ± 13 kJ/mol

Hf3N4 + CrN: no products of lower energy found

OsTe2 + HgTe: no products of lower energy found

3 ThF4 + CsF -> CsTh3F13
Formation energies (kJ/mol): ThF4 -2114.5; CsF -555.3; CsTh3F13 -7033.9.
ΔE = 1×(-7033.9) − 3×(-2114.5) − 1×(-555.3) ≈ -135 ± 12 kJ/mol

Ga2Se3 + USe3: no products of lower energy found

MgO + Ba: no products of lower energy found

Crystal structure (±0.03 eV/atom)

Au3Br
Space group P6_3/mmc (No. 194), 8 atoms in the conventional cell
Cell: a = 6.301 Å, c = 4.556 Å
Au ×6 at 0.3008 0.1504 0.7500; neighbours 4 Br at 3.03–3.16 Å
Br ×2 at 0.6667 0.3333 0.2500; neighbours 12 Au at 3.03–3.16 Å
Volume 78.4 Å³ per formula unit, formation energy 0.427 eV/atom